## Crystal structures (calculated, ±3 kJ/mol per atom)

### PdAl2Cl8
Space group P2_1/c (No. 14), 22 atoms in the conventional cell
Cell: a = 6.547 Å, b = 7.266 Å, c = 12.491 Å, β = 95.57 °
Al ×4; neighbours 4 Cl at 2.08–2.22 Å
Pd ×2; neighbours 4 Cl at 2.31 Å
Cl ×4; neighbours 1 Al at 2.09 Å
Cl ×4; neighbours 1 Al at 2.21 Å, 1 Pd at 2.31 Å
Cl ×4; neighbours 1 Al at 2.22 Å, 1 Pd at 2.32 Å
Cl ×4; neighbours 1 Al at 2.08 Å
Volume 295.7 Å³ per formula unit, formation energy −1572 kJ/mol

### Rb2TlAlCl6
Space group Fm-3m (No. 225), 40 atoms in the conventional cell
Cell: a = 10.561 Å
Rb ×8; neighbours 12 Cl at 3.75 Å
Al ×4; neighbours 6 Cl at 2.31 Å
Tl ×4; neighbours 6 Cl at 2.97 Å
Cl ×24; neighbours 1 Al at 2.31 Å, 1 Tl at 2.97 Å, 4 Rb at 3.75 Å
Volume 294.5 Å³ per formula unit, formation energy −1795 kJ/mol
Same arrangement of atoms: Sr2TbNbO6, Rb2NaRhF6, Cs2TlFeF6, CsRb2AlCl6

### AlSb2Se2Cl4
Space group P-1 (No. 2), 36 atoms in the conventional cell
Cell: a = 9.044 Å, b = 11.258 Å, c = 11.392 Å, α = 68.00 °, β = 77.74 °, γ = 73.53 °
Al ×2; neighbours 4 Cl at 2.13–2.16 Å
Al ×2; neighbours 4 Cl at 2.12–2.16 Å
Sb ×2; neighbours 2 Se at 2.63–2.65 Å
Sb ×2; neighbours 4 Se at 2.61–3.07 Å
Sb ×2; neighbours 2 Se at 2.63–2.65 Å
Sb ×2; neighbours 4 Se at 2.61–3.02 Å
Se ×2; neighbours 3 Sb at 2.63–2.79 Å
Se ×2; neighbours 3 Sb at 2.61–3.02 Å
Se ×2; neighbours 3 Sb at 2.62–2.86 Å
Se ×2; neighbours 3 Sb at 2.61–3.07 Å
Cl ×2; neighbours 1 Al at 2.14 Å
Cl ×2; neighbours 1 Al at 2.16 Å
Cl ×2; neighbours 1 Al at 2.13 Å
Cl ×2; neighbours 1 Al at 2.13 Å
Cl ×2; neighbours 1 Al at 2.16 Å
Cl ×2; neighbours 1 Al at 2.15 Å
Cl ×2; neighbours 1 Al at 2.13 Å
Cl ×2; neighbours 1 Al at 2.12 Å
Volume 256.0 Å³ per formula unit, formation energy −937 kJ/mol

### AlSeCl7
Space group P1 (No. 1), 18 atoms in the conventional cell
Cell: a = 6.277 Å, b = 8.137 Å, c = 9.664 Å, α = 85.72 °, β = 77.60 °, γ = 83.05 °
Al ×1; neighbours 4 Cl at 2.11–2.16 Å
Al ×1; neighbours 4 Cl at 2.11–2.15 Å
Se ×1; neighbours 3 Cl at 2.12 Å
Se ×1; neighbours 3 Cl at 2.12 Å
Cl ×1; neighbours 1 Se at 2.13 Å
Cl ×1; neighbours 1 Al at 2.15 Å
Cl ×1; neighbours 1 Al at 2.15 Å
Cl ×1; neighbours 1 Se at 2.13 Å
Cl ×1; neighbours 1 Se at 2.12 Å
Cl ×1; neighbours 1 Al at 2.14 Å
Cl ×1; neighbours 1 Se at 2.13 Å
Cl ×1; neighbours 1 Se at 2.13 Å
Cl ×1; neighbours 1 Al at 2.15 Å
Cl ×1; neighbours 1 Al at 2.15 Å
Cl ×1; neighbours 1 Se at 2.12 Å
Cl ×1; neighbours 1 Al at 2.16 Å
Cl ×1; neighbours 1 Al at 2.11 Å
Cl ×1; neighbours 1 Al at 2.11 Å
Volume 239.0 Å³ per formula unit, formation energy −926 kJ/mol

### SmAl2Cl8
Space group P2/c (No. 13), 22 atoms in the conventional cell
Cell: a = 6.759 Å, b = 6.950 Å, c = 12.773 Å, β = 92.38 °
Sm ×2; neighbours 8 Cl at 2.99–3.04 Å
Al ×4; neighbours 4 Cl at 2.14 Å
Cl ×4; neighbours 1 Al at 2.14 Å, 1 Sm at 2.99 Å
Cl ×4; neighbours 1 Al at 2.14 Å, 1 Sm at 3.04 Å
Cl ×4; neighbours 1 Al at 2.14 Å, 1 Sm at 3.02 Å
Cl ×4; neighbours 1 Al at 2.14 Å, 1 Sm at 3.01 Å
Volume 299.8 Å³ per formula unit, formation energy −2251 kJ/mol

### AlTe2Cl4
Space group Pbca (No. 61), 56 atoms in the conventional cell
Cell: a = 10.660 Å, b = 13.786 Å, c = 11.819 Å
Al ×8; neighbours 4 Cl at 2.12–2.16 Å
Te ×8; neighbours 2 Te at 2.68 Å
Te ×8; neighbours 2 Te at 2.68 Å
Cl ×8; neighbours 1 Al at 2.12 Å
Cl ×8; neighbours 1 Al at 2.12 Å
Cl ×8; neighbours 1 Al at 2.16 Å
Cl ×8; neighbours 1 Al at 2.15 Å
Volume 217.1 Å³ per formula unit, formation energy −805 kJ/mol

---

### Al2Te2Cl7
Space group P2_1/c (No. 14), 44 atoms in the conventional cell
Cell: a = 9.014 Å, b = 10.958 Å, c = 12.969 Å, β = 90.29 °
Al ×4 at 0.8779 0.8223 0.2056
Al ×4 at 0.2611 0.9248 0.1581
Te ×4 at 0.5668 0.8412 0.4666
Te ×4 at 0.6825 0.0658 0.4539
Cl ×4 at 0.9069 0.8284 0.3685
Cl ×4 at 0.6631 0.8798 0.1640
Cl ×4 at 0.9497 0.6629 0.1303
Cl ×4 at 0.0194 0.9762 0.1444
Cl ×4 at 0.3111 0.8660 0.0058
Cl ×4 at 0.2777 0.7802 0.2644
Cl ×4 at 0.3689 0.0864 0.2038
Volume 320.3 Å³ per formula unit, formation energy −1512 kJ/mol

---

### AlTeCl7
Space group P-1 (No. 2), 36 atoms in the conventional cell
Cell: a = 6.438 Å, b = 8.255 Å, c = 19.324 Å, α = 93.17 °, β = 96.60 °, γ = 97.56 °
Al ×2 at 0.3155 0.1141 0.3955
Al ×2 at 0.7182 0.3254 0.8752
Te ×2 at 0.7176 0.2860 0.1073
Te ×2 at 0.2477 0.2649 0.6181
Cl ×2 at 0.5768 0.3973 0.6607
Cl ×2 at 0.6063 0.8444 0.9425
Cl ×2 at 0.3288 0.8796 0.1966
Cl ×2 at 0.1368 0.2382 0.7258
Cl ×2 at 0.8689 0.0515 0.1198
Cl ×2 at 0.5761 0.6184 0.0933
Cl ×2 at 0.3682 0.6977 0.7815
Cl ×2 at 0.9150 0.2798 0.9679
Cl ×2 at 0.8803 0.8200 0.6897
Cl ×2 at 0.1852 0.9007 0.4438
Cl ×2 at 0.1382 0.4616 0.1705
Cl ×2 at 0.8966 0.4987 0.3996
Cl ×2 at 0.6260 0.6866 0.5249
Cl ×2 at 0.6145 0.0699 0.3648
Volume 252.2 Å³ per formula unit, formation energy −1054 kJ/mol

---

### AlTeCl7
Space group P2_1/c (No. 14), 36 atoms in the conventional cell
Cell: a = 6.422 Å, b = 12.692 Å, c = 13.210 Å, β = 106.06 °
Al ×4 at 0.1472 0.0453 0.2176
Te ×4 at 0.3962 0.7506 0.8945
Cl ×4 at 0.5169 0.9255 0.7714
Cl ×4 at 0.9530 0.1103 0.0712
Cl ×4 at 0.5944 0.8423 0.0380
Cl ×4 at 0.2918 0.8755 0.4946
Cl ×4 at 0.3152 0.3431 0.1297
Cl ×4 at 0.9435 0.8867 0.6558
Cl ×4 at 0.8949 0.1227 0.7879
Volume 258.7 Å³ per formula unit, formation energy −1053 kJ/mol

---

### Al2TiCl8
Space group P2_1/c (No. 14), 22 atoms in the conventional cell
Cell: a = 5.948 Å, b = 7.654 Å, c = 12.568 Å, β = 93.61 °
Ti ×2 at 0.5000 0.0000 0.5000
Al ×4 at 0.8880 0.7439 0.4101
Cl ×4 at 0.2232 0.0153 0.1667
Cl ×4 at 0.2313 0.2382 0.4308
Cl ×4 at 0.7399 0.5222 0.8390
Cl ×4 at 0.7486 0.2558 0.0852
Volume 285.5 Å³ per formula unit, formation energy −1918 kJ/mol